# Relaxed crystal structures (calculated, ±0.03 eV per atom)

### Tl3Cd2I7
Space group Pbam (No. 55), 24 atoms in the conventional cell
Cell: a = 13.683 Å, b = 14.760 Å, c = 4.446 Å
Tl ×2 at 0.5000 0.0000 0.0000; neighbours 8 I at 3.62–3.67 Å
Tl ×4 at 0.1100 0.8624 0.0000; neighbours 8 I at 3.37–4.00 Å
Cd ×4 at 0.7444 0.3844 0.5000; neighbours 4 I at 2.75–2.83 Å
I ×4 at 0.8430 0.8012 0.0000; neighbours 2 Cd at 2.81 Å, 2 Tl at 3.76–4.00 Å
I ×2 at 0.0000 0.0000 0.5000; neighbours 4 Tl at 3.37 Å
I ×4 at 0.2023 0.4359 0.5000; neighbours 1 Cd at 2.75 Å, 4 Tl at 3.57–3.67 Å
I ×4 at 0.4375 0.1843 0.5000; neighbours 1 Cd at 2.83 Å, 4 Tl at 3.50–3.62 Å
Volume 449.0 Å³ per formula unit, formation energy -8.25 eV per formula unit

### CuN4S4Br
Space group P2_1/c (No. 14), 40 atoms in the conventional cell
Cell: a = 8.966 Å, b = 11.810 Å, c = 6.872 Å, β = 105.54 °
Cu ×4 at 0.5862 0.1727 0.3585; neighbours 2 N at 2.05–2.07 Å, 2 Br at 2.38–2.42 Å
S ×4 at 0.8548 0.0790 0.7441; neighbours 2 N at 1.62–1.63 Å
S ×4 at 0.2376 0.1053 0.1156; neighbours 2 N at 1.62–1.64 Å
S ×4 at 0.7041 0.5811 0.9759; neighbours 2 N at 1.63 Å
S ×4 at 0.0119 0.3791 0.8113; neighbours 2 N at 1.62 Å
Br ×4 at 0.3877 0.8532 0.9801; neighbours 2 Cu at 2.38–2.42 Å
N ×4 at 0.0111 0.0140 0.7326; neighbours 2 S at 1.62 Å
N ×4 at 0.2678 0.5542 0.9746; neighbours 2 S at 1.63 Å, 1 Cu at 2.05 Å
N ×4 at 0.6407 0.6268 0.1627; neighbours 2 S at 1.63 Å, 1 Cu at 2.07 Å
N ×4 at 0.0815 0.3309 0.6330; neighbours 2 S at 1.62 Å
Volume 175.3 Å³ per formula unit, formation energy 4.56 eV per formula unit

### KTi16O32
Space group P-1 (No. 2), 49 atoms in the conventional cell
Cell: a = 7.581 Å, b = 7.606 Å, c = 10.477 Å, α = 100.80 °, β = 100.42 °, γ = 104.41 °
K ×1 at 0.5000 0.5000 0.0000; neighbours 12 O at 2.59–3.02 Å
Ti ×2 at 0.6769 0.4711 0.7243; neighbours 6 O at 1.91–2.00 Å
Ti ×2 at 0.1438 0.1518 0.9450; neighbours 6 O at 1.74–2.27 Å
Ti ×2 at 0.6867 0.7822 0.4645; neighbours 6 O at 1.93–1.99 Å
Ti ×2 at 0.2876 0.8887 0.7611; neighbours 6 O at 1.88–2.03 Å
Ti ×2 at 0.7850 0.8839 0.7575; neighbours 6 O at 1.87–2.05 Å
Ti ×2 at 0.1879 0.7844 0.4677; neighbours 6 O at 1.94–1.99 Å
Ti ×2 at 0.1712 0.4731 0.7238; neighbours 6 O at 1.91–1.99 Å
Ti ×2 at 0.6538 0.1503 0.9445; neighbours 6 O at 1.74–2.34 Å
O ×2 at 0.5809 0.2597 0.5636; neighbours 3 Ti at 1.93–1.98 Å
O ×2 at 0.9060 0.4327 0.6913; neighbours 3 Ti at 1.91–1.99 Å
O ×2 at 0.6954 0.6659 0.6183; neighbours 3 Ti at 1.87–2.00 Å
O ×2 at 0.7271 0.2993 0.1293; neighbours 3 Ti at 1.95–1.99 Å, 1 K at 2.89 Å
O ×2 at 0.1633 0.3264 0.8578; neighbours 2 Ti at 1.74–1.95 Å, 1 K at 2.59 Å
O ×2 at 0.2816 0.0094 0.6198; neighbours 3 Ti at 1.88–1.98 Å
O ×2 at 0.7820 0.0074 0.6179; neighbours 3 Ti at 1.88–1.99 Å
O ×2 at 0.5565 0.9345 0.7890; neighbours 3 Ti at 1.94–1.96 Å
O ×2 at 0.1217 0.9258 0.0601; neighbours 4 Ti at 1.94–2.27 Å
O ×2 at 0.0812 0.2615 0.5635; neighbours 3 Ti at 1.93–1.98 Å
O ×2 at 0.0550 0.9327 0.7901; neighbours 3 Ti at 1.94–1.97 Å
O ×2 at 0.6193 0.9152 0.0621; neighbours 4 Ti at 1.99–2.34 Å, 1 K at 2.97 Å
O ×2 at 0.4069 0.4287 0.6988; neighbours 3 Ti at 1.95–1.99 Å, 1 K at 3.02 Å
O ×2 at 0.2380 0.3023 0.1301; neighbours 3 Ti at 1.95–2.00 Å, 1 K at 2.89 Å
O ×2 at 0.1977 0.6687 0.6202; neighbours 3 Ti at 1.89–1.99 Å
O ×2 at 0.6786 0.3256 0.8581; neighbours 2 Ti at 1.74–1.94 Å, 1 K at 2.59 Å
Volume 558.1 Å³ per formula unit, formation energy -158.11 eV per formula unit

### Sr2CuNd2MnO8
Space group C2/m (No. 12), 56 atoms in the conventional cell
Cell: a = 13.188 Å, b = 3.748 Å, c = 15.054 Å, β = 107.37 °
Sr ×4 at 0.1429 0.5000 0.5368; neighbours 9 O at 2.52–2.75 Å
Sr ×4 at 0.1465 0.5000 0.2821; neighbours 9 O at 2.49–2.79 Å
Nd ×4 at 0.1350 0.5000 0.7904; neighbours 9 O at 2.23–2.66 Å
Nd ×4 at 0.6397 0.0000 0.0356; neighbours 9 O at 2.25–2.70 Å
Mn ×4 at 0.9970 0.0000 0.6254; neighbours 6 O at 1.85–2.00 Å
Cu ×4 at 0.4955 0.5000 0.8743; neighbours 6 O at 1.88–2.34 Å
O ×4 at 0.0011 0.0000 0.7491; neighbours 1 Mn at 1.85 Å, 1 Cu at 1.91 Å, 2 Nd at 2.52 Å, 2 Sr at 2.64 Å
O ×2 at 0.0000 0.0000 0.5000; neighbours 2 Mn at 1.90 Å, 4 Sr at 2.60 Å
O ×2 at 0.0000 0.0000 0.0000; neighbours 2 Cu at 1.88 Å, 4 Nd at 2.57 Å
O ×4 at 0.3122 0.5000 0.8399; neighbours 3 Nd at 2.23–2.59 Å, 1 Cu at 2.32 Å, 2 Sr at 2.79 Å
O ×4 at 0.3427 0.5000 0.5860; neighbours 1 Mn at 1.94 Å, 5 Sr at 2.52–2.70 Å
O ×4 at 0.8444 0.0000 0.3267; neighbours 1 Mn at 2.00 Å, 3 Sr at 2.49–2.75 Å, 2 Nd at 2.64 Å
O ×4 at 0.8183 0.0000 0.0780; neighbours 5 Nd at 2.25–2.70 Å, 1 Cu at 2.34 Å
O ×4 at 0.5020 0.0000 0.8781; neighbours 2 Cu at 1.88 Å, 3 Nd at 2.49–2.57 Å, 1 Sr at 2.61 Å
O ×4 at 0.0022 0.5000 0.6286; neighbours 2 Mn at 1.88 Å, 1 Nd at 2.54 Å, 3 Sr at 2.62–2.69 Å
Volume 177.6 Å³ per formula unit, formation energy -39.71 eV per formula unit